# Lowest-energy products of mixtures of solids, 0 K (computed, machine-learned potential)

RhBr3 + Pr -> Rh + PrBr3
Formation energies (eV): RhBr3 -2.08; Pr 0.00; Rh 0.00; PrBr3 -8.79.
ΔE = 1×(0.00) + 1×(-8.79) − 1×(-2.08) − 1×(0.00) = -6.71 ± 0.1 eV

TlBr + MnBr2: no products of lower energy found

Lu2Te3 + Sc2Te3: no products of lower energy found

Lu2S3 + NiS: no products of lower energy found


CoF3 + XeF6: no products of lower energy found
HgSe + Cd → Hg + CdSe   -0.96 ± 0.12 eV
3 HgTe + 2 Tb → 3 Hg + Tb2Te3   -6.94 ± 0.3 eV
NdBr3 + Os: no products of lower energy found
Y2Se3 + ThSe2: no products of lower energy found
6 P2S3 + 2 US3 → P4S5 + P4S7 + 2 UP2S6   -1.45 ± 0.9 eV


2 Ag2O + Ti ⟶ 4 Ag + TiO2   -210 ± 3 kcal/mol
GeI2 + 2 Na ⟶ Ge + 2 NaI   -117 ± 2 kcal/mol
CaCl2 + Cr: no products of lower energy found
2 K2O + MnO ⟶ K + K3MnO3   -17 ± 4 kcal/mol
CuS + CaS: no products of lower energy found
Li2Te + Al2Te3 ⟶ 2 LiAlTe2   -11 ± 6 kcal/mol
Ac2S3 + Tl: no products of lower energy found
GeF2 + 2 PdF4 ⟶ GeF4 + 2 PdF3   -116 ± 2 kcal/mol